Crystal structures (calculated, ±1.2 kcal/mol per atom)

### Gd7Y5Nb4O28
Space group P1 (No. 1), 44 atoms in the conventional cell
Cell: a = 6.439 Å, b = 7.484 Å, c = 12.337 Å, α = 89.96 °, β = 79.76 °, γ = 89.98 °
Gd ×1; neighbours 7 O at 2.22–2.46 Å
Gd ×1; neighbours 7 O at 2.22–2.48 Å
Gd ×1; neighbours 7 O at 2.22–2.47 Å
Gd ×1; neighbours 8 O at 2.32–2.91 Å
Gd ×1; neighbours 8 O at 2.32–2.86 Å
Gd ×1; neighbours 8 O at 2.32–2.88 Å
Gd ×1; neighbours 8 O at 2.32–2.88 Å
Y ×1; neighbours 7 O at 2.19–2.42 Å
Y ×1; neighbours 7 O at 2.19–2.44 Å
Y ×1; neighbours 7 O at 2.20–2.44 Å
Y ×1; neighbours 7 O at 2.20–2.45 Å
Y ×1; neighbours 7 O at 2.19–2.45 Å
Nb ×1; neighbours 6 O at 1.92–2.02 Å
Nb ×1; neighbours 6 O at 1.92–2.02 Å
Nb ×1; neighbours 6 O at 1.92–2.01 Å
Nb ×1; neighbours 6 O at 1.92–2.01 Å
O ×1; neighbours 1 Nb at 1.92 Å, 2 Y at 2.27–2.41 Å, 1 Gd at 2.91 Å
O ×1; neighbours 1 Nb at 1.93 Å, 2 Gd at 2.31–2.84 Å, 1 Y at 2.40 Å
O ×1; neighbours 1 Nb at 1.94 Å, 2 Gd at 2.31–2.78 Å, 1 Y at 2.39 Å
O ×1; neighbours 1 Nb at 1.94 Å, 2 Gd at 2.31–2.81 Å, 1 Y at 2.39 Å
O ×1; neighbours 1 Nb at 1.92 Å, 2 Y at 2.27–2.41 Å, 1 Gd at 2.88 Å
O ×1; neighbours 1 Nb at 1.92 Å, 1 Y at 2.27 Å, 2 Gd at 2.43–2.88 Å
O ×1; neighbours 1 Nb at 1.93 Å, 1 Y at 2.29 Å, 2 Gd at 2.44–2.82 Å
O ×1; neighbours 1 Nb at 1.92 Å, 1 Y at 2.27 Å, 2 Gd at 2.44–2.86 Å
O ×1; neighbours 2 Y at 2.25 Å, 2 Gd at 2.32 Å
O ×1; neighbours 2 Y at 2.25 Å, 2 Gd at 2.32 Å
O ×1; neighbours 1 Y at 2.23 Å, 3 Gd at 2.28–2.33 Å
O ×1; neighbours 4 Gd at 2.27–2.33 Å
O ×1; neighbours 2 Nb at 1.99 Å, 2 Y at 2.42–2.45 Å
O ×1; neighbours 2 Nb at 2.00 Å, 2 Y at 2.44 Å
O ×1; neighbours 2 Nb at 2.00 Å, 1 Y at 2.45 Å, 1 Gd at 2.47 Å
O ×1; neighbours 2 Nb at 2.00 Å, 2 Gd at 2.46–2.48 Å
O ×1; neighbours 1 Y at 2.19 Å, 3 Gd at 2.22–2.38 Å
O ×1; neighbours 4 Gd at 2.22–2.37 Å
O ×1; neighbours 2 Y at 2.19 Å, 2 Gd at 2.37 Å
O ×1; neighbours 2 Y at 2.19 Å, 2 Gd at 2.38 Å
O ×1; neighbours 1 Nb at 2.02 Å, 2 Gd at 2.30–2.42 Å, 1 Y at 2.39 Å
O ×1; neighbours 1 Nb at 2.02 Å, 2 Gd at 2.30–2.41 Å, 1 Y at 2.38 Å
O ×1; neighbours 1 Nb at 2.01 Å, 2 Y at 2.27–2.40 Å, 1 Gd at 2.45 Å
O ×1; neighbours 1 Nb at 2.01 Å, 2 Gd at 2.30–2.44 Å, 1 Y at 2.39 Å
O ×1; neighbours 1 Nb at 2.01 Å, 1 Y at 2.28 Å, 2 Gd at 2.42–2.44 Å
O ×1; neighbours 1 Nb at 2.00 Å, 1 Y at 2.28 Å, 2 Gd at 2.42–2.45 Å
O ×1; neighbours 1 Nb at 2.01 Å, 2 Y at 2.28–2.40 Å, 1 Gd at 2.43 Å
O ×1; neighbours 1 Nb at 2.01 Å, 1 Y at 2.28 Å, 2 Gd at 2.42–2.44 Å
Volume 585.0 Å³ per formula unit, formation energy -3713 kcal/mol

### Sc2Te3
Space group Fddd (No. 70), 80 atoms in the conventional cell
Cell: a = 8.189 Å, b = 11.578 Å, c = 24.493 Å
Sc ×16; neighbours 6 Te at 2.90–2.92 Å, 8 Sc at 4.02–4.12 Å
Sc ×16; neighbours 6 Te at 2.89 Å, 7 Sc at 4.07–4.10 Å
Te ×16; neighbours 4 Sc at 2.89 Å
Te ×32; neighbours 4 Sc at 2.89–2.92 Å
Volume 145.1 Å³ per formula unit, formation energy -165 kcal/mol

### Er2V10O53
Space group P1 (No. 1), 65 atoms in the conventional cell
Cell: a = 7.796 Å, b = 10.596 Å, c = 11.776 Å, α = 105.49 °, β = 109.06 °, γ = 96.17 °
Er: neighbours 9 to 10 O at 2.15–3.16 Å
V: neighbours 6 to 7 O at 1.58–2.59 Å
O: neighbours 0 to 6 V at 1.58–2.59 Å, 0 to 2 Er at 2.15–3.16 Å, 0 to 2 O at 1.20–1.45 Å
Volume 865.5 Å³ per formula unit, formation energy -2085 kcal/mol

### MgNb2P2S2
Space group C2/m (No. 12), 14 atoms in the conventional cell
Cell: a = 11.898 Å, b = 3.320 Å, c = 6.797 Å, β = 109.62 °
Mg ×2; neighbours 2 S at 2.55 Å, 4 P at 2.65 Å
Nb ×4; neighbours 3 S at 2.51–2.55 Å, 4 P at 2.55–2.65 Å
P ×4; neighbours 4 Nb at 2.55–2.65 Å, 2 Mg at 2.65 Å
S ×4; neighbours 3 Nb at 2.51–2.55 Å, 1 Mg at 2.55 Å
Volume 126.5 Å³ per formula unit, formation energy -152 kcal/mol

### ZnN
Space group Fm-3m (No. 225), 8 atoms in the conventional cell
Cell: a = 4.294 Å
Zn ×4; neighbours 6 N at 2.15 Å
N ×4; neighbours 6 Zn at 2.15 Å
Volume 19.8 Å³ per formula unit, formation energy 32 kcal/mol

### Co3La4O10
Space group I4/mmm (No. 139), 34 atoms in the conventional cell
Cell: a = 3.802 Å, c = 28.110 Å
La ×4; neighbours 12 O at 2.65–2.81 Å
La ×4; neighbours 9 O at 2.39–2.74 Å
Co ×4; neighbours 6 O at 1.90–2.19 Å
Co ×2; neighbours 6 O at 1.89 Å
O ×8; neighbours 2 Co at 1.90 Å, 4 La at 2.52–2.81 Å
O ×4; neighbours 2 Co at 1.89–2.02 Å, 4 La at 2.69 Å
O ×4; neighbours 1 Co at 2.19 Å, 5 La at 2.39–2.74 Å
O ×4; neighbours 2 Co at 1.90 Å, 4 La at 2.65 Å
Volume 203.1 Å³ per formula unit, formation energy -1066 kcal/mol


Gd2Zn17 polymorphs (±12 kJ/mol)

1) R-3m, 302.5 Å³ per formula unit, relative energy 0.0 kJ/mol
   Gd: 19 Zn at 3.09–3.43 Å, 1 Gd at 4.31 Å
   Zn: 9 Zn at 2.54–2.85 Å, 3 Gd at 3.20–3.43 Å
   Zn: 10 Zn at 2.57–2.96 Å, 2 Gd at 3.16 Å
   Zn: 10 Zn at 2.57–2.73 Å, 2 Gd at 3.40 Å
   Zn: 13 Zn at 2.61–2.96 Å, 1 Gd at 3.09 Å
2) P6_3/mmc, 302.7 Å³ per formula unit, relative energy 0.9 kJ/mol
   Gd: 18 Zn at 3.13–3.45 Å, 2 Gd at 4.37 Å
   Gd: 20 Zn at 3.07–3.38 Å
   Zn: 13 Zn at 2.60–2.95 Å, 1 Gd at 3.07 Å
   Zn: 10 Zn at 2.59–2.73 Å, 2 Gd at 3.38 Å
   Zn: 10 Zn at 2.59–2.95 Å, 2 Gd at 3.13–3.18 Å
   Zn: 9 Zn at 2.54–2.86 Å, 3 Gd at 3.22–3.45 Å


Crystal structure (±0.7 kcal/mol per atom)

### CaGd2Ga4ZrO12
Space group P-1 (No. 2), 80 atoms in the conventional cell
Cell: a = 10.750 Å, b = 10.804 Å, c = 10.819 Å, α = 109.45 °, β = 109.41 °, γ = 109.27 °
Ca ×2 at 0.6228 0.2396 0.3730; neighbours 8 O at 2.38–2.65 Å
Ca ×2 at 0.8738 0.1205 0.2434; neighbours 8 O at 2.38–2.60 Å
Gd ×2 at 0.2498 0.6235 0.8772; neighbours 8 O at 2.37–2.48 Å
Gd ×2 at 0.6286 0.3716 0.7503; neighbours 8 O at 2.37–2.52 Å
Gd ×2 at 0.1264 0.2521 0.8815; neighbours 8 O at 2.34–2.48 Å
Gd ×2 at 0.2500 0.1219 0.3695; neighbours 8 O at 2.33–2.50 Å
Zr ×1 at 0.0000 0.0000 0.5000; neighbours 6 O at 2.07–2.10 Å
Zr ×1 at 0.5000 0.0000 0.0000; neighbours 6 O at 2.06–2.08 Å
Zr ×1 at 0.0000 0.5000 0.5000; neighbours 6 O at 2.07–2.10 Å
Zr ×1 at 0.5000 0.5000 0.5000; neighbours 6 O at 2.07 Å
Ga ×2 at 0.8836 0.6366 0.7624; neighbours 4 O at 1.83–1.86 Å
Ga ×2 at 0.6252 0.7492 0.8742; neighbours 4 O at 1.84–1.86 Å
Ga ×2 at 0.8687 0.2529 0.6294; neighbours 4 O at 1.83–1.87 Å
Ga ×2 at 0.2464 0.8699 0.1288; neighbours 4 O at 1.84 Å
Ga ×2 at 0.2549 0.3748 0.6332; neighbours 4 O at 1.83 Å
Ga ×1 at 0.5000 0.5000 0.0000; neighbours 6 O at 1.99–2.02 Å
Ga ×1 at 0.0000 0.0000 0.0000; neighbours 6 O at 1.98–2.03 Å
Ga ×2 at 0.6240 0.8731 0.2493; neighbours 4 O at 1.83–1.86 Å
Ga ×1 at 0.5000 0.0000 0.5000; neighbours 6 O at 1.98–2.03 Å
Ga ×1 at 0.0000 0.5000 0.0000; neighbours 6 O at 1.98–2.00 Å
O ×2 at 0.2937 0.8745 0.9810; neighbours 1 Ga at 1.84 Å, 1 Zr at 2.08 Å, 1 Gd at 2.37 Å, 1 Ca at 2.53 Å
O ×2 at 0.4148 0.2893 0.3190; neighbours 1 Ga at 1.85 Å, 1 Zr at 2.08 Å, 1 Ca at 2.40 Å, 1 Gd at 2.43 Å
O ×2 at 0.6889 0.4842 0.6077; neighbours 1 Ga at 1.86 Å, 1 Zr at 2.07 Å, 1 Gd at 2.38 Å, 1 Ca at 2.65 Å
O ×2 at 0.0297 0.6245 0.7133; neighbours 1 Ga at 1.85 Å, 1 Zr at 2.10 Å, 1 Ca at 2.41 Å, 1 Gd at 2.45 Å
O ×2 at 0.4721 0.7882 0.8784; neighbours 1 Ga at 1.84 Å, 1 Zr at 2.08 Å, 1 Ca at 2.44 Å, 1 Gd at 2.46 Å
O ×2 at 0.2087 0.5221 0.6267; neighbours 1 Ga at 1.83 Å, 1 Zr at 2.09 Å, 1 Gd at 2.38 Å, 1 Ca at 2.61 Å
O ×2 at 0.8796 0.2942 0.4810; neighbours 1 Ga at 1.83 Å, 1 Zr at 2.07 Å, 2 Ca at 2.38–2.60 Å
O ×2 at 0.0244 0.4044 0.8229; neighbours 2 Ga at 1.86–2.00 Å, 2 Gd at 2.40–2.48 Å
O ×2 at 0.6737 0.2040 0.5865; neighbours 2 Ga at 1.83–1.99 Å, 1 Gd at 2.38 Å, 1 Ca at 2.38 Å
O ×2 at 0.3986 0.0184 0.3221; neighbours 2 Ga at 1.84–1.98 Å, 1 Gd at 2.33 Å, 1 Ca at 2.50 Å
O ×2 at 0.6228 0.0225 0.2062; neighbours 1 Ga at 1.83 Å, 1 Zr at 2.06 Å, 2 Ca at 2.38–2.44 Å
O ×2 at 0.6191 0.5935 0.9144; neighbours 2 Ga at 1.86–2.02 Å, 2 Gd at 2.38–2.52 Å
O ×2 at 0.0842 0.1741 0.2011; neighbours 2 Ga at 1.83–1.98 Å, 1 Ca at 2.38 Å, 1 Gd at 2.45 Å
O ×2 at 0.4059 0.3754 0.5879; neighbours 1 Ga at 1.84 Å, 1 Zr at 2.08 Å, 2 Gd at 2.43–2.48 Å
O ×2 at 0.2972 0.4171 0.8265; neighbours 2 Ga at 1.84–1.99 Å, 2 Gd at 2.38–2.48 Å
O ×2 at 0.1045 0.1836 0.4779; neighbours 1 Ga at 1.84 Å, 1 Zr at 2.07 Å, 1 Gd at 2.38 Å, 1 Ca at 2.57 Å
O ×2 at 0.8809 0.5845 0.9082; neighbours 2 Ga at 1.85–2.00 Å, 2 Gd at 2.40–2.42 Å
O ×2 at 0.8207 0.8990 0.0200; neighbours 2 Ga at 1.84–2.00 Å, 1 Gd at 2.34 Å, 1 Ca at 2.50 Å
O ×2 at 0.9141 0.0995 0.6263; neighbours 1 Ga at 1.87 Å, 1 Zr at 2.10 Å, 2 Gd at 2.42–2.48 Å
O ×2 at 0.2015 0.6740 0.0820; neighbours 2 Ga at 1.85–1.98 Å, 2 Gd at 2.37–2.42 Å
O ×2 at 0.5854 0.8791 0.4048; neighbours 2 Ga at 1.85–2.03 Å, 2 Gd at 2.39–2.50 Å
O ×2 at 0.8171 0.9086 0.2886; neighbours 1 Ga at 1.85 Å, 1 Zr at 2.07 Å, 1 Ca at 2.42 Å, 1 Gd at 2.47 Å
O ×2 at 0.5269 0.3228 0.9037; neighbours 2 Ga at 1.86–2.02 Å, 2 Gd at 2.37–2.47 Å
O ×2 at 0.0933 0.9146 0.1206; neighbours 2 Ga at 1.84–2.03 Å, 2 Gd at 2.36–2.44 Å
Volume 242.7 Å³ per formula unit, formation energy -1416 kcal/mol